## Relaxed crystal structure (calculated, from a machine-learned potential, ±0.03 eV/atom)

NaNdTi4O12
Space group C2/m (No. 12), 36 atoms in the conventional cell
Cell: a = 7.365 Å, b = 7.875 Å, c = 7.821 Å, β = 93.61 °
Na ×2 at 0.5000 0.0000 0.0000; neighbours 8 O at 2.50–2.70 Å
Nd ×2 at 0.0000 0.0000 0.5000; neighbours 12 O at 2.40–3.07 Å
Ti ×8 at 0.2613 0.7714 0.2345; neighbours 6 O at 1.83–2.15 Å
O ×8 at 0.5133 0.7114 0.2796; neighbours 2 Ti at 1.89–1.93 Å, 1 Nd at 2.40 Å
O ×4 at 0.7410 0.0000 0.2576; neighbours 2 Ti at 2.15 Å, 1 Na at 2.60 Å, 1 Nd at 2.60 Å
O ×4 at 0.6966 0.0000 0.7515; neighbours 2 Ti at 1.83 Å, 1 Na at 2.50 Å, 1 Nd at 3.07 Å
O ×4 at 0.7500 0.2500 0.0000; neighbours 2 Ti at 1.84 Å, 2 Na at 2.70 Å
O ×4 at 0.2500 0.7500 0.5000; neighbours 2 Ti at 2.09 Å, 2 Nd at 2.70 Å
Volume 226.4 Å³ per formula unit, formation energy -2.607 eV/atom

* * *

## Relaxed crystal structures (±1.2 kcal/mol per atom)

Ni6SnSb
Space group Pmm2 (No. 25), 8 atoms in the conventional cell
Cell: a = 4.247 Å, b = 5.319 Å, c = 4.475 Å
Ni ×2 at 0.0000 0.7471 0.8259; neighbours 8 Ni at 2.54–2.69 Å, 2 Sb at 2.58–2.61 Å, 2 Sn at 2.60 Å
Ni ×2 at 0.5000 0.7482 0.1748; neighbours 8 Ni at 2.55–2.68 Å, 2 Sb at 2.59 Å, 2 Sn at 2.59–2.62 Å
Ni ×1 at 0.5000 0.5000 0.6882; neighbours 8 Ni at 2.55–2.65 Å, 2 Sn at 2.66 Å, 2 Sb at 2.68 Å
Ni ×1 at 0.0000 0.0000 0.3086; neighbours 8 Ni at 2.54–2.68 Å, 2 Sb at 2.66 Å, 2 Sn at 2.69 Å
Sn ×1 at 0.5000 0.0000 0.6792; neighbours 12 Ni at 2.59–2.69 Å
Sb ×1 at 0.0000 0.5000 0.3225; neighbours 12 Ni at 2.58–2.68 Å
Volume 101.1 Å³ per formula unit, formation energy -45 kcal/mol

---

KIO2
Space group Amm2 (No. 38), 8 atoms in the conventional cell
Cell: a = 3.895 Å, b = 6.369 Å, c = 6.397 Å
K ×2 at 0.5000 0.0000 0.5270; neighbours 8 O at 2.90–3.11 Å
I ×2 at 0.0000 0.0000 0.0310; neighbours 2 O at 1.88 Å
O ×4 at 0.0000 0.7256 0.7215; neighbours 1 I at 1.88 Å, 4 K at 2.90–3.11 Å
Volume 79.3 Å³ per formula unit, formation energy -85 kcal/mol

---

GdNi4In
Space group F-43m (No. 216), 24 atoms in the conventional cell
Cell: a = 7.034 Å
Gd ×4 at 0.0000 0.0000 0.0000; neighbours 12 Ni at 2.92 Å, 4 In at 3.05 Å
In ×4 at 0.7500 0.7500 0.2500; neighbours 12 Ni at 2.91 Å, 4 Gd at 3.05 Å
Ni ×16 at 0.8761 0.1239 0.3761; neighbours 6 Ni at 2.46–2.51 Å, 3 In at 2.91 Å, 3 Gd at 2.92 Å
Volume 87.0 Å³ per formula unit, formation energy -56 kcal/mol
Same arrangement of atoms: Be4CrAl, NdCu4Ag, TbCu4Au, GdLuAl4

---

Na3Au
Space group P6_3/mmc (No. 194), 8 atoms in the conventional cell
Cell: a = 6.613 Å, c = 5.193 Å
Na ×6 at 0.3554 0.1777 0.7500; neighbours 8 Na at 3.09–3.52 Å, 4 Au at 3.15–3.31 Å
Au ×2 at 0.6667 0.3333 0.2500; neighbours 12 Na at 3.15–3.31 Å
Volume 98.3 Å³ per formula unit, formation energy -7 kcal/mol
Same arrangement of atoms: Fe3S, Eu3Y, Tc3Si, Na3Ca

---

PrS2
Space group Pnma (No. 62), 24 atoms in the conventional cell
Cell: a = 7.954 Å, b = 16.003 Å, c = 4.042 Å
Pr ×8 at 0.1292 0.8880 0.2192; neighbours 9 S at 2.84–3.15 Å
S ×8 at 0.3748 0.9331 0.7402; neighbours 5 Pr at 2.84–3.06 Å
S ×4 at 0.3906 0.7500 0.1483; neighbours 1 S at 2.10 Å, 4 Pr at 2.96–3.05 Å
S ×4 at 0.1009 0.7500 0.6664; neighbours 1 S at 2.10 Å, 4 Pr at 2.86–3.15 Å
Volume 64.3 Å³ per formula unit, formation energy -144 kcal/mol

---

Rb7NaSi8
Space group Pa-3 (No. 205), 64 atoms in the conventional cell
Cell: a = 12.919 Å
Rb ×24 at 0.7248 0.1858 0.9580; neighbours 6 Si at 3.47–3.73 Å, 1 Na at 3.81 Å, 8 Rb at 3.81–5.02 Å
Rb ×4 at 0.5000 0.5000 0.0000; neighbours 6 Si at 4.04 Å, 12 Rb at 4.32–5.02 Å
Na ×4 at 0.0000 0.0000 0.5000; neighbours 6 Si at 2.91 Å, 6 Rb at 3.81 Å
Si ×8 at 0.8005 0.1995 0.6995; neighbours 3 Si at 2.39 Å, 6 Rb at 3.48–3.59 Å
Si ×24 at 0.9234 0.0611 0.7030; neighbours 3 Si at 2.39–2.46 Å, 1 Na at 2.91 Å, 5 Rb at 3.47–4.04 Å
Volume 539.1 Å³ per formula unit, formation energy -29 kcal/mol
Same arrangement of atoms: Rb7NaGe8

---

Sr2MgMnMoO6
Space group P-1 (No. 2), 11 atoms in the conventional cell
Cell: a = 5.329 Å, b = 5.597 Å, c = 5.835 Å, α = 112.49 °, β = 106.79 °, γ = 96.07 °
Sr ×2 at 0.3202 0.7739 0.5916; neighbours 8 O at 2.47–3.23 Å
Mg ×1 at 0.0000 0.5000 0.0000; neighbours 6 O at 2.02–2.19 Å
Mn ×1 at 0.0000 0.0000 0.0000; neighbours 4 O at 2.09 Å
Mo ×1 at 0.5000 0.5000 0.0000; neighbours 6 O at 1.97–2.15 Å
O ×2 at 0.3054 0.8196 0.1155; neighbours 1 Mg at 2.03 Å, 1 Mn at 2.09 Å, 1 Mo at 2.15 Å, 3 Sr at 2.48–2.99 Å
O ×2 at 0.2892 0.3623 0.1857; neighbours 1 Mg at 2.02 Å, 1 Mo at 2.05 Å, 1 Mn at 2.09 Å, 2 Sr at 2.48–2.54 Å
O ×2 at 0.1635 0.3377 0.6849; neighbours 1 Mo at 1.97 Å, 1 Mg at 2.19 Å, 3 Sr at 2.47–3.23 Å
Volume 149.3 Å³ per formula unit, formation energy -620 kcal/mol

---

SrCoLaMnO6
Space group F-43m (No. 216), 40 atoms in the conventional cell
Cell: a = 7.667 Å
Sr ×4 at 0.5000 0.5000 0.5000; neighbours 12 O at 2.71 Å
La ×4 at 0.0000 0.5000 0.5000; neighbours 12 O at 2.71 Å
Mn ×4 at 0.7500 0.7500 0.7500; neighbours 6 O at 1.88 Å
Co ×4 at 0.2500 0.7500 0.7500; neighbours 6 O at 1.95 Å
O ×24 at 0.5048 0.7500 0.7500; neighbours 1 Mn at 1.88 Å, 1 Co at 1.95 Å, 2 Sr at 2.71 Å, 2 La at 2.71 Å
Volume 112.7 Å³ per formula unit, formation energy -584 kcal/mol
Same arrangement of atoms: SrLaDySnO6, CaMgPrBiO6, NaHfSnWO6, NaZrSnWO6